# Crystal structures of MgCr3S6O24 (calculated, ±7 meV/atom)

1) P1, 409.5 Å³ per formula unit, energy above the lowest 108 meV/atom; a = 8.208 Å, b = 8.237 Å, c = 8.294 Å, α = 61.6 °, β = 61.3 °, γ = 61.4 °
   Mg: 6 O at 2.10–2.22 Å
   Cr: 6 O at 1.76–2.05 Å
   S: 4 O at 1.40–1.56 Å
   O: 1 S at 1.40–1.56 Å, 0 to 1 Cr at 1.76–2.05 Å, 0 to 1 Mg at 2.10–2.22 Å

2) P1, 405.1 Å³ per formula unit, energy above the lowest 108 meV/atom; a = 8.159 Å, b = 8.239 Å, c = 8.318 Å, α = 61.2 °, β = 61.3 °, γ = 60.7 °
   Mg: 6 O at 2.14–2.41 Å
   Cr: 6 O at 1.84–2.03 Å
   S: 4 O at 1.40–1.54 Å
   O: 1 S at 1.40–1.54 Å, 0 to 1 Cr at 1.84–2.03 Å, 0 to 1 Mg at 2.14–2.41 Å

3) R3, 413.6 Å³ per formula unit, energy above the lowest 0 meV/atom; a = 8.054 Å, c = 22.086 Å
   Mg: 6 O at 2.03 Å
   Cr: 6 O at 1.88–1.98 Å
   S: 4 O at 1.43–1.51 Å
   O: 1 S at 1.43–1.51 Å, 0 to 1 Cr at 1.88–1.98 Å, 0 to 1 Mg at 2.03 Å

4) P1, 431.2 Å³ per formula unit, energy above the lowest 95 meV/atom; a = 7.959 Å, b = 8.112 Å, c = 8.800 Å, α = 90.8 °, β = 116.3 °, γ = 118.1 °
   Mg: 5 O at 1.90–2.39 Å
   Cr: 6 O at 1.77–2.06 Å
   S: 4 O at 1.41–1.57 Å
   O: 1 S at 1.41–1.57 Å, 0 to 1 Cr at 1.77–2.06 Å, 0 to 1 Mg at 1.90–2.39 Å

5) R3, 404.2 Å³ per formula unit, energy above the lowest 65 meV/atom; a = 8.131 Å, c = 21.177 Å
   Mg: 6 O at 2.00–2.58 Å
   Cr: 6 O at 1.87–1.99 Å
   S: 4 O at 1.41–1.51 Å
   O: 1 S at 1.41–1.51 Å, 0 to 1 Cr at 1.87–1.99 Å, 0 to 1 Mg at 2.00–2.58 Å

# Isostructural GCr2S4, G = Mn, Fe, Cu and Zn, Fd-3m (No. 227) (±0.03 eV/atom)

- MnCr2S4: a 10.088 Å, G–S distance 2.39 Å, formation energy from the elements -1.018 eV/atom
- FeCr2S4: a 9.967 Å, G–S distance 2.32 Å, formation energy from the elements -0.833 eV/atom
- CuCr2S4: a 9.787 Å, G–S distance 2.25 Å, formation energy from the elements -0.776 eV/atom
- ZnCr2S4: a 9.964 Å, G–S distance 2.33 Å, formation energy from the elements -0.999 eV/atom

# Median bond lengths in relaxed crystals

- Cr(III)–S: neighbours 6, average length, median 2.42 Å, average length, middle 80% 2.40–2.46 Å, crystals 68, example KCr5S8

# Relaxed crystal structure

Cr2S5
Space group Pmmn (No. 59), 14 atoms in the conventional cell, origin choice 2
Cell: a = 4.226 Å, b = 13.572 Å, c = 5.612 Å
Cr ×4 at 0.7500 0.8996 0.3793; neighbours 5 S at 1.99–2.34 Å
S ×4 at 0.2500 0.9327 0.5251; neighbours 3 Cr at 2.31–2.34 Å
S ×4 at 0.7500 0.6046 0.0257; neighbours 1 Cr at 1.99 Å
S ×2 at 0.2500 0.2500 0.4904; neighbours 2 Cr at 2.16 Å
Volume 161.0 Å³ per formula unit, formation energy -0.204 eV/atom

# Relaxed crystal structure (±3 kJ/mol per atom)

MgCr3S6O24
Space group P1 (No. 1), 34 atoms in the conventional cell
Cell: a = 7.959 Å, b = 8.112 Å, c = 8.800 Å, α = 90.82 °, β = 116.27 °, γ = 118.10 °
Mg ×1 at 0.9419 0.7715 0.3638
Cr ×1 at 0.2890 0.6477 0.9353
Cr ×1 at 0.7112 0.3463 0.0446
Cr ×1 at 0.3084 0.1631 0.4645
S ×1 at 0.8048 0.2685 0.7500
S ×1 at 0.2428 0.9824 0.7736
S ×1 at 0.5019 0.5333 0.7558
S ×1 at 0.4741 0.4273 0.2241
S ×1 at 0.7711 0.0429 0.2473
S ×1 at 0.2090 0.7394 0.2546
O ×1 at 0.1971 0.7274 0.0841
O ×1 at 0.3365 0.4665 0.0719
O ×1 at 0.7620 0.0804 0.7562
O ×1 at 0.5967 0.8730 0.0914
O ×1 at 0.6237 0.2764 0.6037
O ×1 at 0.0098 0.4072 0.7541
O ×1 at 0.1635 0.7816 0.7847
O ×1 at 0.1348 0.0663 0.7999
O ×1 at 0.3953 0.6317 0.7768
O ×1 at 0.3373 0.3115 0.2958
O ×1 at 0.6702 0.6088 0.3562
O ×1 at 0.7183 0.0567 0.3788
O ×1 at 0.2102 0.9639 0.5874
O ×1 at 0.3197 0.3484 0.6105
O ×1 at 0.6817 0.6476 0.7308
O ×1 at 0.5477 0.3120 0.1688
O ×1 at 0.9678 0.0195 0.3122
O ×1 at 0.8463 0.2271 0.1933
O ×1 at 0.9677 0.6050 0.2185
O ×1 at 0.3500 0.6898 0.3808
O ×1 at 0.4874 0.0958 0.8885
O ×1 at 0.2453 0.9313 0.3139
O ×1 at 0.5763 0.4758 0.9269
O ×1 at 0.8458 0.3791 0.9226
Volume 431.2 Å³ per formula unit, formation energy -5579 kJ/mol

# Mixtures of solids and their lowest-energy products at 0 K

Cr2S3 + U → Cr + CrUS3
Formation energies (kJ/mol): Cr2S3 −443; U 0; Cr 0; CrUS3 −698.
ΔE = 1×(0) + 1×(−698) − 1×(−443) − 1×(0) = −255 ± 50 kJ/mol

GeSe2 + Th → Ge + ThSe2
Formation energies (kJ/mol): GeSe2 −93.68; Th 0.00; Ge 0.00; ThSe2 −585.21.
ΔE = 1×(0.00) + 1×(−585.21) − 1×(−93.68) − 1×(0.00) ≈ −492 ± 15 kJ/mol

In2O3 + 3 Na2O → Na5InO4 + NaInO2
Formation energies (kJ/mol): In2O3 −928.7; Na2O −414.0; Na5InO4 −1582.0; NaInO2 −753.3.
ΔE = 1×(−1582.0) + 1×(−753.3) − 1×(−928.7) − 3×(−414.0) ≈ −165 ± 20 kJ/mol